# Relaxed crystal structures (computed, from a machine-learned potential, ±1.2 kcal/mol per atom)

ZnLa2O4
Space group Pnma (No. 62), 28 atoms in the conventional cell
Cell: a = 11.344 Å, b = 3.821 Å, c = 11.053 Å
La ×4 at 0.4024 0.7500 0.8064
La ×4 at 0.3877 0.7500 0.4062
Zn ×4 at 0.3097 0.7500 0.1161
O ×4 at 0.4813 0.7500 0.6067
O ×4 at 0.4666 0.7500 0.1732
O ×4 at 0.2794 0.2500 0.7603
O ×4 at 0.2465 0.7500 0.9622
Volume 119.8 Å³ per formula unit, formation energy -504 kcal/mol

Zn2La2O5
Space group Pnma (No. 62), 36 atoms in the conventional cell
Cell: a = 5.508 Å, b = 15.777 Å, c = 5.694 Å
La ×8 at 0.9768 0.3880 0.9861
Zn ×4 at 0.0000 0.5000 0.5000
Zn ×4 at 0.0444 0.7500 0.5542
O ×8 at 0.0360 0.3589 0.5803
O ×4 at 0.0946 0.2500 0.1180
O ×8 at 0.2775 0.9828 0.7214
Volume 123.7 Å³ per formula unit, formation energy -585 kcal/mol

La2Zr2O7
Space group Fd-3m (No. 227), 88 atoms in the conventional cell, origin choice 2
Cell: a = 10.766 Å
La ×16 at 0.2500 0.2500 0.5000
Zr ×16 at 0.2500 0.7500 0.5000
O ×8 at 0.1250 0.6250 0.1250
O ×48 at 0.1250 0.4181 0.6250
Volume 156.0 Å³ per formula unit, formation energy -977 kcal/mol
Same arrangement of atoms: Y2Pt2S7, Tl2Pt2O7, Sc2V2O7, Y2Ru2O7

LaZr9O20
Space group P1 (No. 1), 30 atoms in the conventional cell
Cell: a = 6.352 Å, b = 7.312 Å, c = 8.189 Å, α = 77.21 °, β = 75.90 °, γ = 72.08 °
La ×1 at 0.4036 0.3410 0.7059
Zr ×1 at 0.1952 0.5564 0.1016
Zr ×1 at 0.1922 0.0466 0.1175
Zr ×1 at 0.5853 0.1563 0.3057
Zr ×1 at 0.5967 0.6587 0.2995
Zr ×1 at 0.9987 0.7642 0.4929
Zr ×1 at 0.9883 0.2673 0.4971
Zr ×1 at 0.3836 0.8496 0.7022
Zr ×1 at 0.8145 0.9592 0.9084
Zr ×1 at 0.7941 0.4437 0.9205
O ×1 at 0.5706 0.4738 0.1480
O ×1 at 0.8760 0.6680 0.0262
O ×1 at 0.9968 0.0585 0.3521
O ×1 at 0.2703 0.2782 0.2431
O ×1 at 0.8124 0.1397 0.0748
O ×1 at 0.5203 0.9396 0.1574
O ×1 at 0.3772 0.6771 0.5280
O ×1 at 0.6780 0.8783 0.4343
O ×1 at 0.2194 0.7377 0.2527
O ×1 at 0.9206 0.5434 0.3458
O ×1 at 0.7954 0.2550 0.7557
O ×1 at 0.0464 0.4787 0.6295
O ×1 at 0.6517 0.3270 0.4451
O ×1 at 0.3100 0.1281 0.5511
O ×1 at 0.1613 0.8914 0.9436
O ×1 at 0.5251 0.0014 0.8213
O ×1 at 0.0265 0.9110 0.6727
O ×1 at 0.7510 0.6870 0.7233
O ×1 at 0.4176 0.5599 0.8741
O ×1 at 0.1211 0.3233 0.9699
Volume 346.5 Å³ per formula unit, formation energy -2532 kcal/mol

La2Zr2O7
Space group P2_1 (No. 4), 22 atoms in the conventional cell
Cell: a = 3.895 Å, b = 7.547 Å, c = 10.901 Å, β = 92.83 °
La ×2 at 0.5123 0.4955 0.0074
La ×2 at 0.0330 0.7525 0.2616
Zr ×2 at 0.9522 0.7464 0.7356
Zr ×2 at 0.5781 0.4674 0.4724
O ×2 at 0.9683 0.9483 0.8654
O ×2 at 0.5379 0.7354 0.4218
O ×2 at 0.5573 0.2903 0.3137
O ×2 at 0.0579 0.4723 0.3953
O ×2 at 0.8866 0.5212 0.6247
O ×2 at 0.9957 0.5674 0.8755
O ×2 at 0.4851 0.2535 0.8686
Volume 160.0 Å³ per formula unit, formation energy -951 kcal/mol

La4Os
Space group P-1 (No. 2), 10 atoms in the conventional cell
Cell: a = 6.968 Å, b = 7.461 Å, c = 7.518 Å, α = 63.61 °, β = 71.79 °, γ = 80.56 °
La ×2 at 0.1731 0.8104 0.9402
La ×2 at 0.3363 0.3372 0.9409
La ×2 at 0.2394 0.3631 0.4840
La ×2 at 0.7530 0.0985 0.5961
Os ×2 at 0.0190 0.5874 0.7586
Volume 166.2 Å³ per formula unit, formation energy 5 kcal/mol